Crystal structures (computed, ±0.03 eV/atom)

Li9Co5Mn2O16
Space group Cm (No. 8), 64 atoms in the conventional cell
Cell: a = 9.550 Å, b = 2.808 Å, c = 20.015 Å, β = 98.47 °
Li ×2 at 0.2454 0.0000 0.9324
Li ×2 at 0.2496 0.5000 0.8150
Li ×2 at 0.2404 0.0000 0.6775
Li ×2 at 0.2181 0.5000 0.5485
Li ×2 at 0.7518 0.5000 0.4375
Li ×2 at 0.7559 0.0000 0.3140
Li ×2 at 0.7599 0.5000 0.1929
Li ×2 at 0.7656 0.0000 0.0771
Li ×2 at 0.9893 0.0000 0.4923
Mn ×2 at 0.5051 0.5000 0.0036
Mn ×2 at 0.0011 0.0000 0.7513
Co ×2 at 0.9944 0.5000 0.8757
Co ×2 at 0.9769 0.5000 0.6077
Co ×2 at 0.0027 0.5000 0.3743
Co ×2 at 0.0069 0.0000 0.2511
Co ×2 at 0.0154 0.5000 0.1306
O ×2 at 0.8999 0.5000 0.0399
O ×2 at 0.3798 0.5000 0.9038
O ×2 at 0.3917 0.0000 0.7862
O ×2 at 0.8913 0.0000 0.6687
O ×2 at 0.8612 0.5000 0.5314
O ×2 at 0.8884 0.0000 0.3978
O ×2 at 0.8968 0.5000 0.2817
O ×2 at 0.9047 0.0000 0.1613
O ×2 at 0.1050 0.0000 0.8446
O ×2 at 0.1160 0.5000 0.7288
O ×2 at 0.1108 0.0000 0.5946
O ×2 at 0.1110 0.5000 0.4543
O ×2 at 0.1100 0.0000 0.3393
O ×2 at 0.6169 0.0000 0.2193
O ×2 at 0.6301 0.5000 0.1018
O ×2 at 0.1080 0.5000 0.9651
Volume 265.5 Å³ per formula unit, formation energy -1.836 eV/atom

---

BiOF
Space group P2_1/c (No. 14), 36 atoms in the conventional cell
Cell: a = 7.346 Å, b = 10.358 Å, c = 7.688 Å, β = 106.11 °
Bi ×4 at 0.2451 0.4829 0.9189
Bi ×4 at 0.0335 0.8141 0.9918
Bi ×4 at 0.5414 0.8435 0.8937
O ×4 at 0.4963 0.3947 0.8774
O ×4 at 0.7633 0.7105 0.9529
O ×4 at 0.1844 0.4537 0.6143
F ×4 at 0.0185 0.1436 0.7541
F ×4 at 0.6237 0.1775 0.7363
F ×4 at 0.9163 0.3854 0.8229
Volume 46.8 Å³ per formula unit, formation energy -1.719 eV/atom